## Isostructural SrCoGO4, G = La, Nd, Sm, Eu and Gd, I4mm (No. 107) (computed, ±3 kJ/mol per atom)

compound  a (Å)  c (Å)   G–O distance (Å)  energy of formation (kJ/mol)
SrCoLaO4  3.782  12.277  2.41              -1851
SrCoNdO4  3.750  12.092  2.34              -1852
SrCoSmO4  3.737  12.020  2.31              -1848
SrCoEuO4  3.730  12.007  2.30              -1754
SrCoGdO4  3.728  11.969  2.29              -1851

* * *

## Isostructural SrLaXO4, X = Sc, V, Mn, Fe, Co, Ni and Cu, I4mm (No. 107) (±0.03 eV per atom)

compound	a (Å)	c (Å)	volume per formula unit (Å³)	X–O distance (Å)	formation energy (eV per formula unit)
SrLaScO4	4.008	12.569	101.0	2.01	−25.43
SrLaVO4	3.856	12.558	93.3	1.93	−22.63
SrLaMnO4	3.779	12.980	92.7	1.89	−21.28
SrLaFeO4	3.855	12.591	93.6	1.93	−20.46
SrLaCoO4	3.782	12.277	87.8	1.90	−19.19
SrLaNiO4	3.821	12.244	89.4	1.91	−18.76
SrLaCuO4	3.820	12.432	90.7	1.91	−17.42

* * *

## Isostructural SrLaTO4, T = V, Mn, Fe, Co and Ni, Cmcm (No. 63)

| compound | a (Å) | b (Å) | c (Å) | T–O distance (Å) | energy of formation (eV per formula unit) |
| --- | --- | --- | --- | --- | --- |
| SrLaVO4 | 5.432 | 12.591 | 5.454 | 1.92 | -22.59 |
| SrLaMnO4 | 5.332 | 13.033 | 5.342 | 1.89 | -21.24 |
| SrLaFeO4 | 5.451 | 12.623 | 5.451 | 1.93 | -20.41 |
| SrLaCoO4 | 5.347 | 12.256 | 5.357 | 1.89 | -19.14 |
| SrLaNiO4 | 5.391 | 12.259 | 5.404 | 1.91 | -18.75 |

* * *

## Isostructural SrLaQRuO6, Q = Mn, Fe, Co, Ni and Zn, Pc (No. 7) (±0.03 eV/atom)

| compound | a (Å) | b (Å) | c (Å) | β (°) | formation energy (eV/atom) |
| --- | --- | --- | --- | --- | --- |
| SrLaMnRuO6 | 5.580 | 5.606 | 9.453 | 125.5 | -2.480 |
| SrLaFeRuO6 | 5.552 | 5.532 | 9.591 | 125.3 | -2.417 |
| SrLaCoRuO6 | 5.554 | 5.569 | 9.601 | 125.3 | -2.292 |
| SrLaNiRuO6 | 5.539 | 5.536 | 9.580 | 125.4 | -2.287 |
| SrLaZnRuO6 | 5.566 | 5.597 | 9.623 | 125.3 | -2.380 |

* * *

## Isostructural SrNdGRuO6, G = Fe, Co, Ni and Zn, Pc (No. 7) (±3 kJ/mol per atom)

SrNdFeRuO6: a 5.487 Å; b 5.552 Å; c 9.510 Å; β 125.2 °; volume per formula unit 118.4 Å³; formation energy -2321 kJ/mol. SrNdCoRuO6: a 5.488 Å; b 5.602 Å; c 9.516 Å; β 125.2 °; volume per formula unit 119.5 Å³; formation energy -2202 kJ/mol. SrNdNiRuO6: a 5.472 Å; b 5.566 Å; c 9.486 Å; β 125.2 °; volume per formula unit 118.1 Å³; formation energy -2197 kJ/mol. SrNdZnRuO6: a 5.501 Å; b 5.632 Å; c 9.532 Å; β 125.2 °; volume per formula unit 120.6 Å³; formation energy -2287 kJ/mol.

* * *

## Isostructural SrT2S4, T = La, Nd, Sm and Er, I-42d (No. 122)

- SrLa2S4: a 8.734 Å, c 8.719 Å, volume per formula unit 166.3 Å³, T–S distance 2.90 Å, formation energy -1693 kJ/mol
- SrNd2S4: a 8.586 Å, c 8.563 Å, volume per formula unit 157.8 Å³, T–S distance 2.82 Å, formation energy -1648 kJ/mol
- SrSm2S4: a 8.538 Å, c 8.506 Å, volume per formula unit 155.0 Å³, T–S distance 2.79 Å, formation energy -1628 kJ/mol
- SrEr2S4: a 8.420 Å, c 8.366 Å, volume per formula unit 148.3 Å³, T–S distance 2.70 Å, formation energy -1615 kJ/mol